Relaxed crystal structure (computed, ±0.007 eV per atom)

W
Space group P1 (No. 1), 25 atoms in the conventional cell
Cell: a = 2.707 Å, b = 9.412 Å, c = 16.097 Å, α = 90.04 °, β = 90.11 °, γ = 95.36 °
W ×1 at 0.4866 0.5046 0.9986
W ×1 at 0.6744 0.9583 0.0773
W ×1 at 0.3190 0.0369 0.9207
W ×1 at 0.7364 0.1895 0.6128
W ×1 at 0.2675 0.8113 0.3892
W ×1 at 0.2523 0.1521 0.1953
W ×1 at 0.6071 0.8473 0.8043
W ×1 at 0.9524 0.8821 0.2335
W ×1 at 0.0369 0.1154 0.7665
W ×1 at 0.2462 0.6943 0.1154
W ×1 at 0.7963 0.3090 0.8824
W ×1 at 0.1530 0.4627 0.5766
W ×1 at 0.8775 0.5398 0.4247
W ×1 at 0.8877 0.6549 0.6905
W ×1 at 0.6099 0.3417 0.3091
W ×1 at 0.9204 0.7695 0.9596
W ×1 at 0.5688 0.2314 0.0408
W ×1 at 0.3445 0.2620 0.4636
W ×1 at 0.6013 0.7350 0.5379
W ×1 at 0.7568 0.0710 0.3534
W ×1 at 0.2916 0.9256 0.6491
W ×1 at 0.1927 0.5787 0.8437
W ×1 at 0.9265 0.4231 0.1554
W ×1 at 0.4681 0.3841 0.7287
W ×1 at 0.5260 0.6195 0.2712
Volume 16.3 Å³ per formula unit, formation energy 0.26 eV per formula unit

* * *

Relaxed crystal structures (±0.05 eV/atom)

### Yb3W
Space group P6_3/mmc (No. 194), 8 atoms in the conventional cell
Cell: a = 6.601 Å, c = 5.137 Å
Yb ×6 at 0.3503 0.1752 0.7500
W ×2 at 0.6667 0.3333 0.2500
Volume 96.9 Å³ per formula unit, formation energy 0.688 eV/atom
Same arrangement of atoms: Ce3Tm, Pr3In, Zr3Ge

### Xe
Space group R-3m (No. 166), 3 atoms in the conventional cell
Cell: a = 4.353 Å, c = 10.728 Å
Xe ×3 at 0.0000 0.0000 0.0000
Volume 58.7 Å³ per formula unit, formation energy 0.000 eV/atom